## CaV2O5 polymorphs (calculated, from a machine-learned potential, ±7 meV/atom)

a) Pmmn, 99.1 Å³ per formula unit, energy above the lowest 0 meV/atom; a = 3.586 Å, b = 11.308 Å, c = 4.889 Å; origin choice 2
   Ca (0.750, 0.250, 0.156): 8 O at 2.31–2.52 Å
   V (0.250, 0.096, 0.610): 5 O at 1.65–1.97 Å
   O (0.750, 0.750, 0.547): 2 V at 1.90 Å, 2 Ca at 2.31 Å
   O (0.750, 0.075, 0.465): 3 V at 1.94–1.97 Å, 1 Ca at 2.49 Å
   O (0.250, 0.377, 0.941): 1 V at 1.65 Å, 2 Ca at 2.52 Å

b) Cmcm, 114.9 Å³ per formula unit, energy above the lowest 68 meV/atom; a = 3.750 Å, b = 10.993 Å, c = 11.144 Å
   Ca (0.500, 0.396, 0.250): 6 O at 2.22–2.44 Å
   V (0.000, 0.204, 0.096): 5 O at 1.62–1.99 Å
   O (0.500, 0.213, 0.750): 2 V at 1.95 Å, 2 Ca at 2.22 Å
   O (0.000, 0.239, 0.576): 3 V at 1.95–1.99 Å, 1 Ca at 2.44 Å
   O (0.000, 0.058, 0.118): 1 V at 1.62 Å, 1 Ca at 2.31 Å


## CaV4O8 polymorphs (±2 kcal/mol)

a) P1, 139.2 Å³ per formula unit, relative energy 0.0 kcal/mol; a = 3.027 Å, b = 6.622 Å, c = 7.290 Å, α = 86.5 °, β = 78.2 °, γ = 76.8 °
   Ca: 8 O at 2.37–2.92 Å
   V: 6 O at 1.75–2.10 Å, 0 to 2 V at 2.85–2.88 Å
   O: 3 V at 1.75–2.10 Å, 0 to 2 Ca at 2.37–2.92 Å
b) P1, 162.7 Å³ per formula unit, relative energy 3.2 kcal/mol; a = 5.799 Å, b = 5.845 Å, c = 6.400 Å, α = 64.1 °, β = 64.2 °, γ = 60.3 °
   Ca: 6 O at 2.33–2.47 Å
   V: 6 O at 1.74–2.13 Å, 1 to 2 V at 2.78–2.87 Å
   O: 3 V at 1.74–2.13 Å, 0 to 1 Ca at 2.33–2.47 Å